## Relaxed crystal structure (calculated, ±1.2 kcal/mol per atom)

### Sr3Re2N4
Space group P-1 (No. 2), 18 atoms in the conventional cell
Cell: a = 5.548 Å, b = 7.065 Å, c = 7.834 Å, α = 83.57 °, β = 80.16 °, γ = 87.10 °
Sr ×2 at 0.9343 0.9929 0.2354; neighbours 6 N at 2.57–3.29 Å
Sr ×2 at 0.5088 0.7280 0.0202; neighbours 6 N at 2.69–2.98 Å
Sr ×2 at 0.2473 0.6093 0.4355; neighbours 5 N at 2.40–2.84 Å
Re ×2 at 0.3982 0.1528 0.3892; neighbours 4 N at 1.88–2.27 Å
Re ×2 at 0.0672 0.5410 0.8362; neighbours 4 N at 1.91–2.12 Å, 1 Re at 2.56 Å
N ×2 at 0.4701 0.8972 0.3496; neighbours 2 Re at 1.88–2.27 Å, 4 Sr at 2.40–3.27 Å
N ×2 at 0.9957 0.7202 0.0402; neighbours 2 Re at 2.00–2.12 Å, 4 Sr at 2.57–2.83 Å
N ×2 at 0.1416 0.3022 0.2960; neighbours 2 Re at 1.91 Å, 4 Sr at 2.65–2.89 Å
N ×2 at 0.3920 0.6074 0.7313; neighbours 2 Re at 1.91–2.14 Å, 5 Sr at 2.58–3.29 Å
Volume 150.3 Å³ per formula unit, formation energy −58 kcal/mol